K2CoH8P4O16 polymorphs (calculated, ±7 meV/atom)

a) P-1, 351.2 Å³ per formula unit, energy above the lowest 0 meV/atom
   K: 10 O at 2.74–3.42 Å
   Co: 6 O at 2.08–2.09 Å
   P: 4 O at 1.49–1.60 Å
   H: 1 O at 0.98–1.01 Å
   O: 0 to 2 P at 1.49–1.60 Å, 1 to 2 K at 2.74–3.42 Å, 0 to 1 Co at 2.08–2.09 Å, 0 to 2 H at 0.98–1.01 Å
b) Pnma, 352.5 Å³ per formula unit, energy above the lowest 0 meV/atom
   K: 7 to 8 O at 2.67–3.24 Å
   Co: 6 O at 2.09–2.15 Å
   P: 4 O at 1.48–1.61 Å
   H: 1 O at 0.97–1.01 Å
   O: 0 to 2 H at 0.97–1.01 Å, 0 to 1 Co at 2.09–2.15 Å, 0 to 2 K at 2.67–3.24 Å, 0 to 2 P at 1.48–1.61 Å

* * *

Crystal structures (±0.05 eV/atom)

### KCo2P2
Space group I4/mmm (No. 139), 10 atoms in the conventional cell
Cell: a = 3.672 Å, c = 13.064 Å
K ×2; neighbours 8 P at 3.30 Å, 4 K at 3.67 Å, 8 Co at 3.75 Å
Co ×4; neighbours 4 P at 2.21 Å, 4 Co at 2.60 Å, 4 K at 3.75 Å
P ×4; neighbours 4 Co at 2.21 Å, 4 K at 3.30 Å
Volume 88.1 Å³ per formula unit, formation energy -0.569 eV/atom

---

### K9Co2S7
Space group P2_13 (No. 198), 72 atoms in the conventional cell
Cell: a = 12.619 Å
K ×12; neighbours 6 S at 2.98–3.87 Å
K ×4; neighbours 6 S at 3.20–3.68 Å
K ×4; neighbours 6 S at 3.23–3.36 Å
K ×12; neighbours 6 S at 3.01–3.85 Å
K ×4; neighbours 6 S at 3.12–3.72 Å
Co ×4; neighbours 3 S at 2.16 Å
Co ×4; neighbours 3 S at 2.24 Å
S ×12; neighbours 1 Co at 2.16 Å, 8 K at 3.20–3.87 Å
S ×12; neighbours 1 Co at 2.24 Å, 8 K at 3.12–3.85 Å
S ×4; neighbours 6 K at 2.98–3.01 Å
Volume 502.3 Å³ per formula unit, formation energy -1.079 eV/atom

---

### KSc2Co
Space group R3m (No. 160), 12 atoms in the conventional cell
Cell: a = 3.749 Å, c = 28.489 Å
K ×3; neighbours 6 K at 3.75 Å, 6 Sc at 4.08 Å
Sc ×3; neighbours 3 Co at 2.52 Å, 9 Sc at 3.35–3.75 Å, 3 K at 4.09 Å
Sc ×3; neighbours 3 Co at 2.51 Å, 9 Sc at 3.35–3.75 Å, 3 K at 4.08 Å
Co ×3; neighbours 6 Sc at 2.51 Å
Volume 115.6 Å³ per formula unit, formation energy 0.189 eV/atom

---

### K2CoSe2
Space group Ibam (No. 72), 20 atoms in the conventional cell
Cell: a = 6.863 Å, b = 13.027 Å, c = 6.357 Å
K ×8; neighbours 6 Se at 3.27–3.61 Å
Co ×4; neighbours 4 Se at 2.46 Å
Se ×8; neighbours 2 Co at 2.46 Å, 6 K at 3.27–3.61 Å
Volume 142.1 Å³ per formula unit, formation energy -0.984 eV/atom

* * *

KMg6CoO8 polymorphs (±2 kcal/mol)

A) P4/mmm, 164.0 Å³ per formula unit, energy above the lowest 0.0 kcal/mol; a = 4.430 Å, c = 8.352 Å
   K: 6 O at 2.22–2.38 Å
   Mg: 6 O at 2.06–2.24 Å
   Co: 6 O at 1.80–2.22 Å
   O: 0 to 2 Co at 1.80–2.22 Å, 4 to 6 Mg at 2.06–2.24 Å, 0 to 2 K at 2.22–2.38 Å
B) P4/mmm, 161.8 Å³ per formula unit, energy above the lowest 8.4 kcal/mol; a = 4.312 Å, c = 8.702 Å
   K: 6 O at 2.16–2.39 Å
   Mg: 6 O at 1.96–2.26 Å
   Co: 6 O at 2.15 Å
   O: 0 to 2 Co at 2.15 Å, 2 to 6 Mg at 1.96–2.26 Å, 0 to 2 K at 2.16–2.39 Å

* * *

KMg14Co polymorphs (±7 meV/atom)

A) Amm2, 371.3 Å³ per formula unit, relative energy 3 meV/atom; a = 10.328 Å, b = 6.354 Å, c = 11.317 Å
   K: 2 Co at 3.22 Å, 14 Mg at 3.22–4.17 Å
   Mg: 8 to 12 Mg at 3.04–3.46 Å, 0 to 1 Co at 2.76–3.09 Å, 0 to 2 K at 3.22–4.17 Å
   Co: 8 Mg at 2.76–3.09 Å, 2 K at 3.22 Å

B) P-6m2, 370.1 Å³ per formula unit, relative energy 0 meV/atom; a = 6.431 Å, c = 10.332 Å
   K: 12 Mg at 3.22–3.39 Å
   Mg: 10 to 12 Mg at 3.00–3.40 Å, 0 to 2 Co at 2.94–3.22 Å, 0 to 2 K at 3.22–3.39 Å
   Co: 12 Mg at 2.94–3.22 Å

* * *

Crystal structure (±5 kJ/mol per atom)

K2CoH8P4O16
Space group Pnma (No. 62), 124 atoms in the conventional cell
Cell: a = 9.598 Å, b = 10.960 Å, c = 13.403 Å
K ×4 at 0.0538 0.7500 0.1043; neighbours 8 O at 2.69–3.24 Å
K ×4 at 0.2489 0.7500 0.6197; neighbours 7 O at 2.67–2.92 Å
Co ×4 at 0.1683 0.7500 0.3597; neighbours 6 O at 2.09–2.15 Å
P ×8 at 0.0633 0.0188 0.2769; neighbours 4 O at 1.48–1.60 Å
P ×8 at 0.2444 0.5153 0.9427; neighbours 4 O at 1.49–1.61 Å
H ×8 at 0.0398 0.1788 0.5205; neighbours 1 O at 0.98 Å
H ×8 at 0.0371 0.5811 0.9024; neighbours 1 O at 1.01 Å
H ×8 at 0.0971 0.5256 0.6089; neighbours 1 O at 1.01 Å
H ×8 at 0.1323 0.1813 0.7230; neighbours 1 O at 0.97 Å
O ×4 at 0.0216 0.7500 0.4751; neighbours 2 H at 0.98 Å, 1 Co at 2.09 Å, 1 K at 2.92 Å
O ×8 at 0.0525 0.6183 0.2832; neighbours 1 P at 1.51 Å, 1 Co at 2.09 Å, 1 K at 2.80 Å
O ×8 at 0.0629 0.5762 0.6667; neighbours 1 H at 1.01 Å, 1 P at 1.56 Å, 1 K at 2.69 Å
O ×8 at 0.0764 0.0730 0.1759; neighbours 1 P at 1.48 Å, 1 K at 2.67 Å
O ×8 at 0.1103 0.5927 0.9559; neighbours 1 H at 1.01 Å, 1 P at 1.55 Å, 1 K at 2.69 Å
O ×8 at 0.1538 0.0520 0.5216; neighbours 1 P at 1.49 Å
O ×8 at 0.1993 0.0615 0.3363; neighbours 2 P at 1.60 Å
O ×4 at 0.1951 0.2500 0.7329; neighbours 2 H at 0.97 Å, 1 Co at 2.15 Å, 2 K at 2.96–3.24 Å
O ×8 at 0.2126 0.1187 0.9333; neighbours 1 P at 1.51 Å, 1 Co at 2.09 Å, 2 K at 2.91–2.98 Å
Volume 352.5 Å³ per formula unit, formation energy -5836 kJ/mol

* * *

KMg14CoO16 polymorphs (±20 kJ/mol)

1) P4/mmm, 308.1 Å³ per formula unit, relative energy 64.9 kJ/mol
   K: 6 O at 2.13–2.34 Å
   Mg: 6 O at 1.91–2.23 Å
   Co: 6 O at 2.03–2.13 Å
   O: 0 to 2 Co at 2.03–2.13 Å, 4 to 6 Mg at 1.91–2.23 Å, 0 to 2 K at 2.13–2.34 Å

2) Pmmm, 307.9 Å³ per formula unit, relative energy 0.0 kJ/mol
   K: 6 O at 2.16–2.37 Å
   Mg: 6 O at 1.91–2.18 Å
   Co: 6 O at 1.83–2.16 Å
   O: 0 to 2 Co at 1.83–2.16 Å, 4 to 6 Mg at 1.91–2.18 Å, 0 to 2 K at 2.16–2.37 Å